Relaxed crystal structure (computed, machine-learned potential, ±0.05 eV/atom)

### LaH3O3
Space group P6_3/m (No. 176), 14 atoms in the conventional cell
Cell: a = 6.514 Å, c = 3.829 Å
La ×2 at 0.3333 0.6667 0.7500
H ×6 at 0.2749 0.1435 0.7500
O ×6 at 0.3911 0.3093 0.7500
Volume 70.4 Å³ per formula unit, formation energy -2.150 eV/atom
Same arrangement of atoms: PrH3O3, TmH3O3